Relaxed crystal structures (computed, from a machine-learned potential, ±0.05 eV/atom)

### Na2MnH4S2O10
Space group P2_1/c (No. 14), 38 atoms in the conventional cell
Cell: a = 5.751 Å, b = 12.900 Å, c = 5.465 Å, β = 106.30 °
Na ×4 at 0.0781 0.3817 0.7569
Mn ×2 at 0.5000 0.5000 0.5000
H ×4 at 0.4066 0.2931 0.5061
H ×4 at 0.1808 0.3430 0.3164
S ×4 at 0.7288 0.3826 0.0746
O ×4 at 0.4930 0.3322 0.0160
O ×4 at 0.7768 0.4402 0.3199
O ×4 at 0.7354 0.4585 0.8712
O ×4 at 0.9253 0.3076 0.0902
O ×4 at 0.3090 0.3565 0.4743
Volume 194.6 Å³ per formula unit, formation energy −1.731 eV/atom

### Nd2MnSi2H
Space group I-4m2 (No. 119), 12 atoms in the conventional cell
Cell: a = 3.405 Å, c = 18.576 Å
Nd ×4 at 0.5000 0.0000 0.5821
Mn ×2 at 0.0000 0.5000 0.2500
Si ×4 at 0.5000 0.0000 0.3144
H ×2 at 0.0000 0.0000 0.5000
Volume 107.7 Å³ per formula unit, formation energy −0.310 eV/atom